Crystal structures (computed, machine-learned potential, ±0.03 eV per atom)

### Mn17Fe13O40
Space group P-1 (No. 2), 70 atoms in the conventional cell
Cell: a = 6.049 Å, b = 6.055 Å, c = 21.359 Å, α = 97.87 °, β = 98.08 °, γ = 90.38 °
Mn ×2 at 0.8031 0.2985 0.1007; neighbours 6 O at 1.92–2.19 Å
Mn ×2 at 0.5228 0.7802 0.0500; neighbours 4 O at 2.02–2.04 Å
Mn ×2 at 0.9322 0.1784 0.8500; neighbours 4 O at 2.01–2.04 Å
Mn ×2 at 0.3235 0.5732 0.6500; neighbours 4 O at 2.02–2.04 Å
Mn ×2 at 0.4073 0.3963 0.8006; neighbours 6 O at 1.92–2.20 Å
Mn ×2 at 0.7189 0.9794 0.4506; neighbours 4 O at 2.01–2.04 Å
Mn ×2 at 0.8072 0.8024 0.5995; neighbours 6 O at 1.91–2.20 Å
Mn ×2 at 0.8722 0.6257 0.7498; neighbours 4 O at 2.02–2.04 Å
Mn ×1 at 0.5000 0.5000 0.5000; neighbours 6 O at 1.93–2.17 Å
Fe ×2 at 0.3007 0.2999 0.0997; neighbours 6 O at 1.99–2.04 Å
Fe ×1 at 0.0000 0.0000 0.0000; neighbours 6 O at 1.97–2.05 Å
Fe ×1 at 0.0000 0.5000 0.0000; neighbours 6 O at 2.01–2.04 Å
Fe ×2 at 0.6062 0.0951 0.7007; neighbours 6 O at 1.96–2.06 Å
Fe ×2 at 0.4002 0.8975 0.7996; neighbours 6 O at 1.99–2.04 Å
Fe ×1 at 0.0000 0.5000 0.5000; neighbours 6 O at 2.02 Å
Fe ×2 at 0.1058 0.1044 0.6990; neighbours 6 O at 1.96–2.06 Å
Fe ×2 at 0.7999 0.3011 0.6000; neighbours 6 O at 2.00–2.04 Å
O ×2 at 0.8320 0.3327 0.1924; neighbours 3 Mn at 1.92–2.20 Å, 1 Fe at 2.01 Å
O ×2 at 0.5382 0.5419 0.1078; neighbours 3 Mn at 1.92–2.19 Å, 1 Fe at 2.02 Å
O ×2 at 0.5591 0.0875 0.1033; neighbours 2 Mn at 1.96–2.04 Å, 2 Fe at 2.03 Å
O ×2 at 0.3816 0.3561 0.1966; neighbours 2 Mn at 1.95–2.03 Å, 2 Fe at 2.03 Å
O ×2 at 0.2223 0.7466 0.9922; neighbours 2 Mn at 1.95–2.04 Å, 2 Fe at 2.04 Å
O ×2 at 0.2253 0.2573 0.0034; neighbours 3 Fe at 2.01–2.05 Å, 1 Mn at 2.02 Å
O ×2 at 0.9322 0.9385 0.9061; neighbours 2 Fe at 1.97–1.99 Å, 2 Mn at 2.01–2.16 Å
O ×2 at 0.9575 0.4855 0.9035; neighbours 2 Mn at 1.97–2.04 Å, 2 Fe at 2.03 Å
O ×2 at 0.6363 0.1224 0.7941; neighbours 2 Fe at 1.96–1.99 Å, 2 Mn at 2.01–2.17 Å
O ×2 at 0.3631 0.3297 0.7077; neighbours 2 Mn at 1.95–2.04 Å, 2 Fe at 2.03–2.06 Å
O ×2 at 0.3508 0.8781 0.7033; neighbours 3 Fe at 2.02 Å, 1 Mn at 2.02 Å
O ×2 at 0.1856 0.1543 0.7961; neighbours 2 Mn at 1.96–2.04 Å, 2 Fe at 2.03 Å
O ×2 at 0.0162 0.5556 0.5966; neighbours 2 Mn at 1.96–2.03 Å, 2 Fe at 2.03 Å
O ×2 at 0.0424 0.0786 0.6056; neighbours 2 Fe at 1.96–2.00 Å, 2 Mn at 2.01–2.17 Å
O ×2 at 0.7728 0.7416 0.5083; neighbours 3 Mn at 1.91–2.17 Å, 1 Fe at 2.02 Å
O ×2 at 0.7444 0.2873 0.5031; neighbours 2 Mn at 1.97–2.03 Å, 2 Fe at 2.02–2.04 Å
O ×2 at 0.8535 0.8694 0.6922; neighbours 2 Mn at 1.95–2.04 Å, 2 Fe at 2.04 Å
O ×2 at 0.8490 0.3210 0.6964; neighbours 3 Fe at 2.02–2.04 Å, 1 Mn at 2.03 Å
O ×2 at 0.5601 0.5288 0.5919; neighbours 3 Mn at 1.93–2.20 Å, 1 Fe at 2.01 Å
O ×2 at 0.5889 0.0428 0.6035; neighbours 2 Mn at 1.97–2.04 Å, 2 Fe at 2.03–2.04 Å
Volume 767.0 Å³ per formula unit, formation energy -134.87 eV per formula unit

---

### MnFeP2O8
Space group Pmc2_1 (No. 26), 24 atoms in the conventional cell
Cell: a = 5.804 Å, b = 4.755 Å, c = 9.678 Å
Mn ×2 at 0.0000 0.6743 0.7199; neighbours 6 O at 1.85–2.25 Å
Fe ×2 at 0.5000 0.8097 0.2767; neighbours 6 O at 1.91–2.13 Å
P ×2 at 0.5000 0.3615 0.0922; neighbours 4 O at 1.51–1.56 Å
P ×2 at 0.0000 0.8541 0.4061; neighbours 4 O at 1.52–1.55 Å
O ×2 at 0.0000 0.0988 0.0618; neighbours 1 P at 1.52 Å, 1 Mn at 1.87 Å
O ×2 at 0.5000 0.0495 0.1187; neighbours 1 P at 1.51 Å, 1 Fe at 1.91 Å
O ×2 at 0.0000 0.5371 0.3805; neighbours 1 P at 1.53 Å, 1 Mn at 1.85 Å
O ×2 at 0.5000 0.5781 0.4393; neighbours 1 P at 1.51 Å, 1 Fe at 1.92 Å
O ×4 at 0.7042 0.5119 0.1670; neighbours 1 P at 1.56 Å, 1 Mn at 2.00 Å, 1 Fe at 2.13 Å
O ×4 at 0.2068 0.0007 0.3353; neighbours 1 P at 1.55 Å, 1 Fe at 2.01 Å, 1 Mn at 2.25 Å
Volume 133.5 Å³ per formula unit, formation energy -27.32 eV per formula unit

---

### MnFe2P2O18
Space group P1 (No. 1), 23 atoms in the conventional cell
Cell: a = 5.265 Å, b = 6.813 Å, c = 9.391 Å, α = 94.56 °, β = 100.33 °, γ = 108.87 °
Mn ×1 at 0.4983 0.4957 0.4984; neighbours 6 O at 1.83–1.95 Å
Fe ×1 at 0.9927 0.0101 0.9984; neighbours 6 O at 1.70–2.32 Å
Fe ×1 at 0.0099 0.5171 0.0014; neighbours 6 O at 1.73–2.02 Å
P ×1 at 0.4814 0.3959 0.1754; neighbours 4 O at 1.50–1.57 Å
P ×1 at 0.5198 0.6049 0.8243; neighbours 4 O at 1.50–1.56 Å
O ×1 at 0.5474 0.3546 0.3373; neighbours 1 P at 1.57 Å, 1 Mn at 1.83 Å
O ×1 at 0.4497 0.6358 0.6605; neighbours 1 P at 1.56 Å, 1 Mn at 1.83 Å
O ×1 at 0.7440 0.5133 0.1330; neighbours 1 P at 1.50 Å, 1 Fe at 2.02 Å
O ×1 at 0.2606 0.4829 0.8690; neighbours 1 P at 1.50 Å, 1 Fe at 2.02 Å
O ×1 at 0.3447 0.1746 0.0828; neighbours 1 P at 1.55 Å, 1 Fe at 1.82 Å
O ×1 at 0.6474 0.8265 0.9130; neighbours 1 P at 1.54 Å, 1 Fe at 1.83 Å
O ×1 at 0.2807 0.5157 0.1722; neighbours 1 P at 1.53 Å, 1 Fe at 1.95 Å
O ×1 at 0.7294 0.4910 0.8324; neighbours 1 P at 1.54 Å, 1 Fe at 1.92 Å
O ×1 at 0.8876 0.9764 0.2270; neighbours 1 O at 1.20 Å, 1 Fe at 2.32 Å
O ×1 at 0.1059 0.0164 0.7708; neighbours 1 O at 1.20 Å, 1 Fe at 2.32 Å
O ×1 at 0.2273 0.2360 0.5251; neighbours 1 O at 1.29 Å, 1 Mn at 1.95 Å
O ×1 at 0.7716 0.7542 0.4728; neighbours 1 O at 1.29 Å, 1 Mn at 1.94 Å
O ×1 at 0.1049 0.3403 0.4471; neighbours 1 O at 1.29 Å, 1 Mn at 1.95 Å
O ×1 at 0.8929 0.6496 0.5512; neighbours 1 O at 1.29 Å, 1 Mn at 1.95 Å
O ×1 at 0.6593 0.9611 0.2410; neighbours 1 O at 1.20 Å
O ×1 at 0.3408 0.0446 0.7632; neighbours 1 O at 1.20 Å
O ×1 at 0.1262 0.7880 0.0216; neighbours 2 Fe at 1.73–1.88 Å
O ×1 at 0.8777 0.2152 0.9823; neighbours 2 Fe at 1.70–1.93 Å
Volume 310.2 Å³ per formula unit, formation energy -26.04 eV per formula unit

---

### MnFe2P2O18
Space group P1 (No. 1), 23 atoms in the conventional cell
Cell: a = 5.142 Å, b = 7.523 Å, c = 9.205 Å, α = 71.17 °, β = 88.03 °, γ = 78.59 °
Mn ×1 at 0.0624 0.5793 0.4875; neighbours 4 O at 1.57–1.78 Å
Fe ×1 at 0.8660 0.9970 0.0651; neighbours 4 O at 1.60–1.84 Å
Fe ×1 at 0.4869 0.4094 0.0122; neighbours 5 O at 1.93–1.95 Å
P ×1 at 0.9430 0.5505 0.1669; neighbours 4 O at 1.51–1.57 Å
P ×1 at 0.9832 0.3634 0.8190; neighbours 4 O at 1.50–1.58 Å
O ×1 at 0.8957 0.5377 0.3394; neighbours 1 P at 1.57 Å, 1 Mn at 1.78 Å
O ×1 at 0.0181 0.3771 0.6452; neighbours 1 P at 1.58 Å, 1 Mn at 1.78 Å
O ×1 at 0.7842 0.4188 0.1345; neighbours 1 P at 1.51 Å, 1 Fe at 1.95 Å
O ×1 at 0.1964 0.4425 0.8702; neighbours 1 P at 1.50 Å, 1 Fe at 1.94 Å
O ×1 at 0.8297 0.7589 0.0654; neighbours 1 P at 1.55 Å, 1 Fe at 1.84 Å
O ×1 at 0.0161 0.1446 0.9001; neighbours 1 P at 1.55 Å, 1 Fe at 1.82 Å
O ×1 at 0.2393 0.4969 0.1484; neighbours 1 P at 1.52 Å, 1 Fe at 1.93 Å
O ×1 at 0.7054 0.4672 0.8341; neighbours 1 P at 1.51 Å, 1 Fe at 1.94 Å
O ×1 at 0.0598 0.9409 0.2116; neighbours 1 Fe at 1.60 Å
O ×1 at 0.2793 0.8460 0.7346; neighbours 1 O at 1.20 Å
O ×1 at 0.7366 0.0652 0.6417; neighbours 1 O at 1.21 Å
O ×1 at 0.2134 0.1307 0.4277; neighbours 1 O at 1.21 Å
O ×1 at 0.3662 0.5699 0.4585; neighbours 1 Mn at 1.57 Å
O ×1 at 0.9104 0.7636 0.5209; neighbours 1 Mn at 1.57 Å
O ×1 at 0.4118 0.0332 0.3993; neighbours 1 O at 1.21 Å
O ×1 at 0.5626 0.1700 0.6827; neighbours 1 O at 1.21 Å
O ×1 at 0.5693 0.1315 0.0707; neighbours 2 Fe at 1.66–1.94 Å
O ×1 at 0.3642 0.8056 0.8640; neighbours 1 O at 1.20 Å
Volume 330.2 Å³ per formula unit, formation energy -27.75 eV per formula unit